## Relaxed crystal structures (computed, from a machine-learned potential, ±0.05 eV/atom)

### ScFeSi2
Space group Pbam (No. 55), 48 atoms in the conventional cell
Cell: a = 8.915 Å, b = 9.751 Å, c = 7.766 Å
Sc ×8 at 0.8243 0.0485 0.7471; neighbours 8 Si at 2.69–2.86 Å, 4 Fe at 2.91–2.99 Å, 5 Sc at 3.24–3.93 Å
Sc ×4 at 0.8311 0.3214 0.5000; neighbours 7 Si at 2.69–2.81 Å, 6 Fe at 2.97–3.09 Å, 4 Sc at 3.24–3.28 Å
Fe ×8 at 0.5867 0.2610 0.7486; neighbours 6 Si at 2.28–2.51 Å, 1 Fe at 2.66 Å, 5 Sc at 2.91–3.09 Å
Fe ×4 at 0.0000 0.5000 0.7453; neighbours 6 Si at 2.39–2.42 Å, 2 Fe at 2.66 Å, 4 Sc at 2.93–2.99 Å
Si ×8 at 0.8400 0.3208 0.8478; neighbours 1 Si at 2.36 Å, 3 Fe at 2.39–2.46 Å, 3 Sc at 2.70–2.77 Å
Si ×4 at 0.5364 0.3802 0.5000; neighbours 2 Fe at 2.30 Å, 1 Si at 2.42 Å, 6 Sc at 2.69–2.81 Å
Si ×4 at 0.5418 0.3745 0.0000; neighbours 2 Fe at 2.28 Å, 1 Si at 2.56 Å, 4 Sc at 2.86 Å
Si ×4 at 0.6219 0.1054 0.5000; neighbours 4 Fe at 2.42–2.48 Å, 5 Sc at 2.69–2.81 Å
Si ×4 at 0.6101 0.1003 0.0000; neighbours 4 Fe at 2.41–2.51 Å, 2 Sc at 2.79 Å
Volume 56.3 Å³ per formula unit, formation energy -0.627 eV/atom

### Li5MnO4
Space group P1 (No. 1), 80 atoms in the conventional cell
Cell: a = 4.585 Å, b = 12.570 Å, c = 12.580 Å, α = 89.87 °, β = 89.55 °, γ = 89.59 °
Li: neighbours 4 O at 1.83–2.18 Å
Mn: neighbours 4 O at 1.84–2.09 Å
O: neighbours 4 to 6 Li at 1.83–2.18 Å, 1 Mn at 1.84–2.09 Å
Volume 90.6 Å³ per formula unit, formation energy -2.016 eV/atom

### TiSO5
Space group Cc (No. 9), 56 atoms in the conventional cell
Cell: a = 5.090 Å, b = 13.734 Å, c = 9.464 Å, β = 91.40 °
Ti ×4 at 0.9771 0.4164 0.7585; neighbours 6 O at 1.67–2.20 Å
Ti ×4 at 0.7505 0.2446 0.0153; neighbours 6 O at 1.70–2.09 Å
S ×4 at 0.2462 0.1103 0.9302; neighbours 4 O at 1.45–1.48 Å
S ×4 at 0.7575 0.1067 0.5681; neighbours 4 O at 1.44–1.48 Å
O ×4 at 0.0226 0.1480 0.5826; neighbours 1 S at 1.47 Å, 1 Ti at 1.99 Å
O ×4 at 0.9855 0.1541 0.9103; neighbours 1 S at 1.47 Å, 1 Ti at 2.00 Å
O ×4 at 0.2240 0.4327 0.9231; neighbours 1 S at 1.48 Å, 1 Ti at 1.99 Å
O ×4 at 0.7735 0.4319 0.5721; neighbours 1 S at 1.47 Å, 1 Ti at 2.04 Å
O ×4 at 0.2729 0.0355 0.8232; neighbours 1 S at 1.45 Å, 1 Ti at 2.04 Å
O ×4 at 0.7289 0.0308 0.6710; neighbours 1 S at 1.44 Å, 1 Ti at 2.20 Å
O ×4 at 0.2068 0.3287 0.6580; neighbours 2 Ti at 1.70–1.94 Å
O ×4 at 0.7934 0.3328 0.8374; neighbours 2 Ti at 1.67–2.09 Å
O ×4 at 0.4457 0.1871 0.9096; neighbours 1 S at 1.48 Å, 1 Ti at 1.99 Å
O ×4 at 0.5654 0.1859 0.5906; neighbours 1 S at 1.48 Å, 1 Ti at 1.98 Å
Volume 82.7 Å³ per formula unit, formation energy -2.266 eV/atom

### TmCl3O6
Space group P-1 (No. 2), 20 atoms in the conventional cell
Cell: a = 6.242 Å, b = 7.384 Å, c = 8.594 Å, α = 79.48 °, β = 76.25 °, γ = 81.51 °
Tm ×2 at 0.9943 0.2571 0.4630; neighbours 6 O at 2.19–2.29 Å, 6 Cl at 3.20–3.63 Å
Cl ×2 at 0.9822 0.4107 0.8432; neighbours 1 O at 1.67 Å, 2 Tm at 3.24–3.63 Å
Cl ×2 at 0.0277 0.9391 0.8347; neighbours 1 O at 1.67 Å, 2 Tm at 3.20–3.63 Å
Cl ×2 at 0.5172 0.3688 0.3004; neighbours 2 O at 1.56 Å, 2 Tm at 3.39–3.51 Å
O ×2 at 0.4868 0.2165 0.9500; neighbours 1 O at 1.21 Å
O ×2 at 0.4761 0.8278 0.1836; neighbours 1 O at 1.21 Å
O ×2 at 0.3479 0.2224 0.3357; neighbours 1 Cl at 1.56 Å, 1 Tm at 2.22 Å
O ×2 at 0.6496 0.3275 0.4380; neighbours 1 Cl at 1.56 Å, 1 Tm at 2.19 Å
O ×2 at 0.0030 0.0023 0.6427; neighbours 1 Cl at 1.67 Å, 2 Tm at 2.21–2.26 Å
O ×2 at 0.9782 0.4385 0.6465; neighbours 1 Cl at 1.67 Å, 2 Tm at 2.22–2.29 Å
Volume 188.0 Å³ per formula unit, formation energy -0.906 eV/atom